Relaxed crystal structures (calculated, ±1.2 kcal/mol per atom)

SrCu4TiP4O17
Space group P42_12 (No. 90), 54 atoms in the conventional cell
Cell: a = 9.491 Å, c = 6.980 Å
Sr ×2 at 0.0000 0.0000 0.0000; neighbours 12 O at 2.60–3.29 Å
Ti ×2 at 0.5000 0.0000 0.9863; neighbours 5 O at 1.70–1.95 Å
Cu ×8 at 0.2668 0.0194 0.3995; neighbours 4 O at 1.91–1.95 Å
P ×8 at 0.2738 0.8163 0.7450; neighbours 4 O at 1.52–1.56 Å
O ×8 at 0.3431 0.8688 0.5552; neighbours 1 P at 1.56 Å, 2 Cu at 1.94–1.95 Å
O ×8 at 0.1151 0.8458 0.7358; neighbours 1 P at 1.53 Å, 1 Cu at 1.91 Å, 1 Sr at 2.60 Å
O ×8 at 0.3272 0.9040 0.9127; neighbours 1 P at 1.52 Å, 1 Ti at 1.95 Å, 1 Sr at 3.29 Å
O ×2 at 0.5000 0.0000 0.2297; neighbours 1 Ti at 1.70 Å
O ×8 at 0.3136 0.6611 0.7662; neighbours 1 P at 1.53 Å, 1 Cu at 1.93 Å, 1 Sr at 2.85 Å
Volume 314.4 Å³ per formula unit, formation energy -1435 kcal/mol

---

Na3CaNb5Si6S3O36
Space group Cc (No. 9), 216 atoms in the conventional cell
Cell: a = 15.112 Å, b = 8.716 Å, c = 22.620 Å, β = 90.07 °
Na ×4 at 0.4129 0.4374 0.4872; neighbours 6 O at 2.35–2.98 Å
Na ×4 at 0.3298 0.0094 0.1634; neighbours 6 O at 2.23–2.74 Å
Na ×4 at 0.1813 0.4284 0.8404; neighbours 7 O at 2.30–2.95 Å
Ca ×4 at 0.3327 0.9906 0.3048; neighbours 6 O at 2.18–2.48 Å
Nb ×4 at 0.0059 0.9992 0.6387; neighbours 6 O at 1.85–2.15 Å
Nb ×4 at 0.0052 0.9989 0.3575; neighbours 6 O at 1.85–2.16 Å
Nb ×4 at 0.3410 0.0023 0.0199; neighbours 6 O at 1.89–2.20 Å
Nb ×4 at 0.1681 0.4938 0.9873; neighbours 6 O at 1.86–2.15 Å
Nb ×4 at 0.1662 0.4844 0.6902; neighbours 6 O at 1.86–2.20 Å
Si ×4 at 0.1436 0.1373 0.7456; neighbours 4 O at 1.56–1.67 Å
Si ×4 at 0.3289 0.7154 0.4097; neighbours 4 O at 1.56–1.65 Å
Si ×4 at 0.4779 0.1371 0.4153; neighbours 4 O at 1.54–1.70 Å
Si ×4 at 0.0268 0.6486 0.0827; neighbours 4 O at 1.59–1.64 Å
Si ×4 at 0.1779 0.2189 0.0916; neighbours 4 O at 1.60–1.63 Å
Si ×4 at 0.3094 0.6618 0.0886; neighbours 4 O at 1.60–1.63 Å
S ×4 at 0.3574 0.6209 0.7476; neighbours 4 O at 1.44–1.49 Å
S ×4 at 0.0084 0.7107 0.7467; neighbours 4 O at 1.45–1.48 Å
S ×4 at 0.1895 0.1514 0.4187; neighbours 4 O at 1.43–1.50 Å
O ×4 at 0.3964 0.5419 0.6967; neighbours 1 S at 1.47 Å, 1 Nb at 2.15 Å
O ×4 at 0.0240 0.8124 0.6963; neighbours 1 S at 1.46 Å, 1 Nb at 2.10 Å
O ×4 at 0.0692 0.1109 0.6942; neighbours 1 Si at 1.63 Å, 1 Nb at 1.85 Å
O ×4 at 0.0904 0.9175 0.3066; neighbours 1 Si at 1.67 Å, 1 Nb at 1.87 Å
O ×4 at 0.0031 0.2005 0.3019; neighbours 1 S at 1.47 Å, 1 Nb at 2.16 Å
O ×4 at 0.4048 0.4236 0.3027; neighbours 1 S at 1.49 Å, 1 Nb at 2.07 Å
O ×4 at 0.2397 0.1186 0.3667; neighbours 1 S at 1.43 Å, 1 Ca at 2.28 Å
O ×4 at 0.2916 0.7748 0.3497; neighbours 1 Si at 1.56 Å, 1 Ca at 2.23 Å, 1 Na at 2.44 Å
O ×4 at 0.4471 0.0600 0.3575; neighbours 1 Si at 1.54 Å, 1 Ca at 2.18 Å
O ×4 at 0.4088 0.8592 0.9720; neighbours 1 Si at 1.65 Å, 1 Nb at 1.95 Å, 1 Na at 2.61 Å
O ×4 at 0.3502 0.1576 0.9622; neighbours 1 Si at 1.65 Å, 1 Nb at 1.89 Å
O ×4 at 0.2218 0.9252 0.9722; neighbours 1 S at 1.47 Å, 1 Nb at 2.20 Å
O ×4 at 0.0975 0.6430 0.0307; neighbours 1 Si at 1.59 Å, 1 Nb at 1.95 Å
O ×4 at 0.1458 0.3334 0.0395; neighbours 1 Si at 1.62 Å, 1 Nb at 1.86 Å
O ×4 at 0.2732 0.5688 0.0326; neighbours 1 Si at 1.60 Å, 1 Nb at 2.00 Å, 1 Na at 2.35 Å
O ×4 at 0.2512 0.3781 0.6475; neighbours 1 Si at 1.63 Å, 1 Nb at 1.86 Å
O ×4 at 0.1878 0.6789 0.6510; neighbours 1 Si at 1.62 Å, 1 Nb at 1.94 Å
O ×4 at 0.0702 0.4239 0.6431; neighbours 1 Si at 1.64 Å, 1 Nb at 1.87 Å
O ×4 at 0.4119 0.3906 0.5971; neighbours 1 Si at 1.63 Å, 1 Nb at 1.95 Å, 1 Na at 2.52 Å
O ×4 at 0.0998 0.9093 0.5984; neighbours 1 Si at 1.63 Å, 1 Nb at 1.86 Å
O ×4 at 0.4922 0.6765 0.5917; neighbours 1 Si at 1.62 Å, 1 Nb at 1.89 Å
O ×4 at 0.0955 0.0987 0.4107; neighbours 1 S at 1.50 Å, 1 Nb at 2.02 Å
O ×4 at 0.4185 0.6083 0.4038; neighbours 1 Si at 1.65 Å, 1 Nb at 1.93 Å, 1 Na at 2.41 Å
O ×4 at 0.4944 0.3279 0.4054; neighbours 1 Si at 1.70 Å, 1 Nb at 1.85 Å, 1 Na at 2.42 Å
O ×4 at 0.2310 0.9509 0.2330; neighbours 1 Si at 1.56 Å, 1 Na at 2.23 Å, 1 Ca at 2.26 Å
O ×4 at 0.4287 0.8768 0.2362; neighbours 1 S at 1.45 Å, 1 Ca at 2.35 Å, 1 Na at 2.50 Å
O ×4 at 0.3593 0.2150 0.2400; neighbours 1 S at 1.44 Å, 1 Ca at 2.48 Å, 1 Na at 2.53 Å
O ×4 at 0.4394 0.0487 0.0683; neighbours 1 Si at 1.61 Å, 1 Nb at 1.89 Å, 1 Na at 2.74 Å
O ×4 at 0.2673 0.1342 0.0725; neighbours 1 Si at 1.60 Å, 1 Nb at 2.00 Å, 1 Na at 2.51 Å
O ×4 at 0.3065 0.8430 0.0771; neighbours 1 Si at 1.60 Å, 1 Nb at 1.97 Å, 1 Na at 2.46 Å
O ×4 at 0.0741 0.4280 0.9369; neighbours 1 Si at 1.63 Å, 1 Nb at 1.91 Å, 1 Na at 2.72 Å
O ×4 at 0.2550 0.4007 0.9382; neighbours 1 Si at 1.64 Å, 1 Nb at 1.90 Å, 2 Na at 2.49–2.98 Å
O ×4 at 0.1866 0.6816 0.9268; neighbours 1 S at 1.47 Å, 1 Nb at 2.15 Å, 1 Na at 2.95 Å
O ×4 at 0.2661 0.5618 0.7545; neighbours 1 S at 1.48 Å, 1 Nb at 2.20 Å, 1 Na at 2.60 Å
O ×4 at 0.0862 0.6081 0.7520; neighbours 1 S at 1.48 Å, 1 Nb at 2.14 Å, 1 Na at 2.92 Å
O ×4 at 0.1522 0.3255 0.7488; neighbours 1 Si at 1.65 Å, 1 Nb at 1.93 Å, 1 Na at 2.30 Å
Volume 744.8 Å³ per formula unit, formation energy -3259 kcal/mol

---

HgGe3
Space group P1 (No. 1), 4 atoms in the conventional cell
Cell: a = 3.984 Å, b = 3.998 Å, c = 5.675 Å, α = 110.51 °, β = 104.11 °, γ = 97.50 °
Hg ×1 at 0.0053 0.0548 0.5632; neighbours 6 Ge at 2.73–3.02 Å
Ge ×1 at 0.4561 0.4648 0.4204; neighbours 2 Ge at 2.59–2.83 Å, 3 Hg at 2.73–3.02 Å
Ge ×1 at 0.9974 0.5500 0.0479; neighbours 4 Ge at 2.57–2.70 Å, 2 Hg at 2.78–2.90 Å
Ge ×1 at 0.5411 0.9304 0.9685; neighbours 4 Ge at 2.57–2.83 Å, 1 Hg at 2.96 Å
Volume 79.7 Å³ per formula unit, formation energy 28 kcal/mol

---

SmEuHf2O6
Space group Cmmm (No. 65), 20 atoms in the conventional cell
Cell: a = 8.086 Å, b = 8.089 Å, c = 4.145 Å
Sm ×2 at 0.5000 0.0000 0.0000; neighbours 12 O at 2.61–3.22 Å
Eu ×2 at 0.0000 0.0000 0.0000; neighbours 12 O at 2.61–3.22 Å
Hf ×4 at 0.2500 0.2500 0.5000; neighbours 6 O at 2.07 Å
O ×4 at 0.2500 0.2500 0.0000; neighbours 2 Hf at 2.07 Å, 2 Eu at 2.86 Å, 2 Sm at 2.86 Å
O ×4 at 0.3048 0.0000 0.5000; neighbours 2 Hf at 2.07 Å, 2 Sm at 2.61 Å, 2 Eu at 3.22 Å
O ×4 at 0.5000 0.6953 0.5000; neighbours 2 Hf at 2.07 Å, 2 Eu at 2.61 Å, 2 Sm at 3.22 Å
Volume 135.6 Å³ per formula unit, formation energy -848 kcal/mol